# Mixtures of solids and their lowest-energy products at 0 K (computed, machine-learned potential)

3 VCl5 + 5 Lu ⟶ 3 V + 5 LuCl3   -709 ± 10 kcal/mol
Yb2S3 + 2 Eu ⟶ Yb + 2 EuS + YbS   -103 ± 6 kcal/mol
PmI3 + RbI: no products of lower energy found
BeTe + GeTe: no products of lower energy found
NiCl2 + CaCl2: no products of lower energy found
6 ZrO2 + 5 U ⟶ 5 UO2 + 2 Zr3O   -9 ± 10 kcal/mol
Gd2O3 + Tc2O7: no products of lower energy found
SbF3 + InF3: no products of lower energy found